Crystal structures (computed, ±5 kJ/mol per atom)

BeMnPt2
Space group I4/mmm (No. 139), 8 atoms in the conventional cell
Cell: a = 3.971 Å, c = 6.668 Å
Mn ×2 at 0.0000 0.0000 0.5000; neighbours 8 Pt at 2.59 Å, 4 Be at 2.81 Å
Be ×2 at 0.0000 0.0000 0.0000; neighbours 8 Pt at 2.59 Å, 4 Mn at 2.81 Å
Pt ×4 at 0.5000 0.0000 0.7500; neighbours 4 Be at 2.59 Å, 4 Mn at 2.59 Å, 6 Pt at 2.81–3.33 Å
Volume 52.6 Å³ per formula unit, formation energy -207 kJ/mol
Same arrangement of atoms: BeVIr2

LiBiSiO4
Space group P31c (No. 159), 14 atoms in the conventional cell
Cell: a = 5.023 Å, c = 8.654 Å
Li ×2 at 0.3333 0.6667 0.0577; neighbours 4 O at 1.83–1.89 Å
Si ×2 at 0.3333 0.6667 0.4528; neighbours 4 O at 1.59–1.64 Å
Bi ×2 at 0.0000 0.0000 0.1726; neighbours 3 O at 2.11 Å
O ×6 at 0.0445 0.6975 0.5197; neighbours 1 Si at 1.64 Å, 1 Li at 1.89 Å, 1 Bi at 2.11 Å
O ×2 at 0.3333 0.6667 0.2694; neighbours 1 Si at 1.59 Å, 1 Li at 1.83 Å
Volume 94.5 Å³ per formula unit, formation energy -1542 kJ/mol

Tl
Space group R-3m (No. 166), 9 atoms in the conventional cell
Cell: a = 3.401 Å, c = 24.844 Å
Tl ×3 at 0.0000 0.0000 0.0000; neighbours 12 Tl at 3.39 Å
Tl ×6 at 0.3333 0.6667 0.8886; neighbours 12 Tl at 3.37–3.40 Å
Volume 27.7 Å³ per formula unit, formation energy 0 kJ/mol
Same arrangement of atoms: In, Rb, Tm, Ag